Mixtures of solids and their lowest-energy products at 0 K (computed)

ThBr4 + AuBr3: no products of lower energy found
7 TiCl4 + 6 Zn = Ti7Cl16 + 6 ZnCl2   −7.93 ± 0.8 eV
3 PtF4 + 2 Mo = 3 Pt + 2 MoF6   −14.88 ± 0.3 eV
3 H2Se + 2 Ho = 3 H2 + Ho2Se3   −10.79 ± 0.6 eV

3 ThBr4 + 4 Pr → 3 Th + 4 PrBr3
Formation energies (kcal/mol): ThBr4 -226.2; Pr 0.0; Th 0.0; PrBr3 -202.6.
ΔE = 3×(0.0) + 4×(-202.6) − 3×(-226.2) − 4×(0.0) ≈ -132 ± 9 kcal/mol

HfO2 + 6 Zr → Hf + 2 Zr3O
Formation energies (kcal/mol): HfO2 -268.2; Zr 0.0; Hf 0.0; Zr3O -141.6.
ΔE = 1×(0.0) + 2×(-141.6) − 1×(-268.2) − 6×(0.0) ≈ -15 ± 4 kcal/mol

CsCl + HCl: no products of lower energy found

FeI2 + 2 Rb → Fe + 2 RbI
Formation energies (kcal/mol): FeI2 -27.3; Rb 0.0; Fe 0.0; RbI -79.7.
ΔE = 1×(0.0) + 2×(-79.7) − 1×(-27.3) − 2×(0.0) ≈ -132 ± 2 kcal/mol

NdN + AcN: no products of lower energy found

BeF2 + Cu: no products of lower energy found

CdO + Tc: no products of lower energy found

MnSe + Zr → Mn + ZrSe
Formation energies (kcal/mol): MnSe -44.17; Zr 0.00; Mn 0.00; ZrSe -73.65.
ΔE = 1×(0.00) + 1×(-73.65) − 1×(-44.17) − 1×(0.00) ≈ -29 ± 3 kcal/mol

13 ThBr4 + 24 Sm ⟶ 13 Th + 4 Sm6Br13
Formation energies (kcal/mol): ThBr4 -226.2; Sm 0.0; Th 0.0; Sm6Br13 -1008.6.
ΔE = 13×(0.0) + 4×(-1008.6) − 13×(-226.2) − 24×(0.0) ≈ -1094 ± 18 kcal/mol

Bi2Se3 + 2 Gd ⟶ 2 Bi + Gd2Se3
Formation energies (kcal/mol): Bi2Se3 -35.2; Gd 0.0; Bi 0.0; Gd2Se3 -249.6.
ΔE = 2×(0.0) + 1×(-249.6) − 1×(-35.2) − 2×(0.0) ≈ -214 ± 6 kcal/mol

Tm2Te3 + Ag: no products of lower energy found

AlCl3 + ThCl4: no products of lower energy found

4 PCl3 + 7 Re ⟶ 4 ReCl3 + Re3P4
Formation energies (kcal/mol): PCl3 -76.3; Re 0.0; ReCl3 -69.9; Re3P4 -61.8.
ΔE = 4×(-69.9) + 1×(-61.8) − 4×(-76.3) − 7×(0.0) ≈ -36 ± 10 kcal/mol

CdF2 + ErF3: no products of lower energy found

3 IrF4 + 2 Mo ⟶ 3 Ir + 2 MoF6
Formation energies (kcal/mol): IrF4 -160.0; Mo 0.0; Ir 0.0; MoF6 -388.3.
ΔE = 3×(0.0) + 2×(-388.3) − 3×(-160.0) − 2×(0.0) ≈ -297 ± 8 kcal/mol

ZrCl4 + 2 Ca ⟶ Zr + 2 CaCl2
Formation energies (kcal/mol): ZrCl4 -236.2; Ca 0.0; Zr 0.0; CaCl2 -191.4.
ΔE = 1×(0.0) + 2×(-191.4) − 1×(-236.2) − 2×(0.0) ≈ -147 ± 3 kcal/mol

Relaxed crystal structures (±1.5 kcal/mol per atom)

Th2C3
Space group I-43d (No. 220), 40 atoms in the conventional cell
Cell: a = 8.517 Å
Th ×16; neighbours 9 C at 2.57–2.91 Å, 14 Th at 3.54–5.14 Å
C ×24; neighbours 1 C at 1.41 Å, 6 Th at 2.57–2.91 Å
Volume 77.2 Å³ per formula unit, formation energy -43 kcal/mol

---

ThC
Space group Pm-3m (No. 221), 2 atoms in the conventional cell
Cell: a = 3.183 Å
Th ×1; neighbours 8 C at 2.76 Å, 18 Th at 3.18–4.50 Å
C ×1; neighbours 8 Th at 2.76 Å
Volume 32.3 Å³ per formula unit

Crystal structures of Ce3Th2O9 (±2 kcal/mol)

A) Imm2, 213.7 Å³ per formula unit, energy above the lowest 5.2 kcal/mol
   Ce: 6 to 7 O at 2.23–2.53 Å
   Th: 8 O at 2.36–2.57 Å
   O: 1 to 4 Ce at 2.23–2.53 Å, 0 to 3 Th at 2.36–2.57 Å

B) Cm, 214.6 Å³ per formula unit, energy above the lowest 0.0 kcal/mol
   Ce: 6 to 7 O at 2.20–2.58 Å
   Th: 8 O at 2.34–2.64 Å
   O: 1 to 4 Ce at 2.20–2.58 Å, 0 to 3 Th at 2.34–2.64 Å

Relaxed crystal structure (±6 kJ/mol per atom)

CeThC2
Space group R-3m (No. 166), 12 atoms in the conventional cell
Cell: a = 3.713 Å, c = 18.117 Å
Ce ×3 at 0.0000 0.0000 0.5000; neighbours 6 C at 2.60 Å, 6 Th at 3.70 Å, 6 Ce at 3.71 Å
Th ×3 at 0.3333 0.6667 0.6667; neighbours 6 C at 2.64 Å, 6 Ce at 3.70 Å, 6 Th at 3.71 Å
C ×6 at 0.3333 0.6667 0.4188; neighbours 3 Ce at 2.60 Å, 3 Th at 2.64 Å
Volume 72.1 Å³ per formula unit, formation energy -133 kJ/mol
Same arrangement of atoms: PuTaC2

Crystal structures of Ce4ThO10 (±7 meV/atom)

a) C2/m, 199.7 Å³ per formula unit, relative energy 1 meV/atom; a = 31.392 Å, b = 3.839 Å, c = 6.645 Å, β = 94.0 °
   Ce: 8 O at 2.31–2.37 Å
   Th: 8 O at 2.37–2.39 Å
   O: 2 to 4 Ce at 2.31–2.37 Å, 0 to 2 Th at 2.37–2.39 Å

b) I4/mmm, 199.7 Å³ per formula unit, relative energy 0 meV/atom; a = 3.836 Å, c = 27.131 Å
   Ce: 8 O at 2.34 Å
   Th: 8 O at 2.38 Å
   O: 2 to 4 Ce at 2.34 Å, 0 to 2 Th at 2.38 Å

Relaxed crystal structures (±4 kJ/mol per atom)

CeTh2O6
Space group P-3m1 (No. 164), 9 atoms in the conventional cell
Cell: a = 3.900 Å, c = 9.528 Å
Ce ×1 at 0.0000 0.0000 0.0000
Th ×2 at 0.3333 0.6667 0.6706
O ×2 at 0.0000 0.0000 0.2440
O ×2 at 0.3333 0.6667 0.9212
O ×2 at 0.6667 0.3333 0.5850
Volume 125.5 Å³ per formula unit, formation energy -3561 kJ/mol
Same arrangement of atoms: CeZr2O6

Ce3Th3O11
Space group Pm (No. 6), 17 atoms in the conventional cell
Cell: a = 6.819 Å, b = 3.925 Å, c = 9.601 Å, β = 90.47 °
Ce ×1 at 0.1716 0.0000 0.6544
Ce ×1 at 0.5142 0.0000 0.9997
Ce ×1 at 0.9814 0.5000 0.0090
Th ×1 at 0.6601 0.5000 0.6715
Th ×1 at 0.3311 0.5000 0.3285
Th ×1 at 0.8313 0.0000 0.3381
O ×1 at 0.1654 0.0000 0.4081
O ×1 at 0.6720 0.5000 0.9194
O ×1 at 0.4904 0.0000 0.7553
O ×1 at 0.3407 0.5000 0.5734
O ×1 at 0.0261 0.5000 0.7804
O ×1 at 0.8278 0.0000 0.5887
O ×1 at 0.6665 0.5000 0.4177
O ×1 at 0.5032 0.0000 0.2469
O ×1 at 0.3012 0.5000 0.0637
O ×1 at 0.9909 0.5000 0.2527
O ×1 at 0.8594 0.0000 0.0758
Volume 256.9 Å³ per formula unit, formation energy -6562 kJ/mol

CeThO4
Space group P4/mmm (No. 123), 6 atoms in the conventional cell
Cell: a = 3.874 Å, c = 5.481 Å
Ce ×1 at 0.5000 0.5000 0.5000
Th ×1 at 0.0000 0.0000 0.0000
O ×4 at 0.0000 0.5000 0.7449
Volume 82.3 Å³ per formula unit, formation energy -2328 kJ/mol
Same arrangement of atoms: ErPaO4, MgTiH4, PuPaO4, Na4SeS

Ce4ThO8
Space group Immm (No. 71), 26 atoms in the conventional cell
Cell: a = 3.913 Å, b = 3.990 Å, c = 27.913 Å
Ce ×4 at 0.0000 0.5000 0.9050
Ce ×4 at 0.5000 0.0000 0.7954
Th ×2 at 0.5000 0.0000 0.0000
O ×4 at 0.5000 0.5000 0.9482
O ×4 at 0.0000 0.0000 0.9520
O ×4 at 0.0000 0.0000 0.8492
O ×4 at 0.5000 0.5000 0.7591
Volume 217.9 Å³ per formula unit, formation energy -4728 kJ/mol

Ce4ThO10
Space group C2/m (No. 12), 60 atoms in the conventional cell
Cell: a = 31.392 Å, b = 3.839 Å, c = 6.645 Å, β = 94.02 °
Ce ×2 at 0.5000 0.5000 0.5000
Ce ×4 at 0.7993 0.5000 0.6006
Ce ×2 at 0.5000 0.0000 0.0000
Ce ×4 at 0.8998 0.0000 0.8001
Ce ×4 at 0.7991 0.0000 0.0988
Th ×4 at 0.8996 0.5000 0.2997
O ×4 at 0.5242 0.0000 0.6752
O ×4 at 0.5746 0.5000 0.5205
O ×4 at 0.5250 0.5000 0.1743
O ×4 at 0.5747 0.0000 0.0292
O ×4 at 0.8741 0.5000 0.6292
O ×4 at 0.7747 0.0000 0.4247
O ×4 at 0.8234 0.5000 0.2745
O ×4 at 0.8740 0.0000 0.1199
O ×4 at 0.7746 0.5000 0.9250
O ×4 at 0.8241 0.0000 0.7744
Volume 199.7 Å³ per formula unit, formation energy -5634 kJ/mol

Ce4ThO9
Space group C2 (No. 5), 28 atoms in the conventional cell
Cell: a = 12.117 Å, b = 5.569 Å, c = 8.616 Å, β = 133.85 °
Ce ×4 at 0.6104 0.2256 0.4021
Ce ×4 at 0.2142 0.2746 0.8247
Th ×2 at 0.5000 0.7561 0.0000
O ×2 at 0.0000 0.4474 0.5000
O ×4 at 0.3113 0.4996 0.7282
O ×4 at 0.4025 0.0084 0.0967
O ×4 at 0.5980 0.5107 0.8694
O ×4 at 0.2740 0.0043 0.6866
Volume 209.6 Å³ per formula unit, formation energy -5217 kJ/mol

Mixtures of solids and their lowest-energy products at 0 K

ThCl4 + FeCl3: no products of lower energy found
Tb2S3 + TiS2: no products of lower energy found
3 GeBr2 + 2 Pm ⟶ 3 Ge + 2 PmBr3   -11.32 ± 0.2 eV
MgO + Tl: no products of lower energy found
2 LuI3 + 3 Nd ⟶ 2 Lu + 3 NdI2   -2.04 ± 0.2 eV
HgF2 + YbF3: no products of lower energy found
SrO + U: no products of lower energy found
SrSe + Nd: no products of lower energy found

ThCl4 + TcCl4: no products of lower energy found
HgSe + BaSe: no products of lower energy found